# Crystal structure (computed, from a machine-learned potential, ±0.05 eV/atom)

Nd3Ga2
Space group I4/mcm (No. 140), 80 atoms in the conventional cell
Cell: a = 11.768 Å, c = 15.320 Å
Nd ×8 at 0.5000 0.0000 0.1533; neighbours 12 Nd at 2.96–4.86 Å, 6 Ga at 3.01–3.70 Å
Nd ×8 at 0.1675 0.6675 0.0000; neighbours 5 Ga at 3.12–3.65 Å, 10 Nd at 3.65–3.77 Å
Nd ×32 at 0.5666 0.7001 0.3657; neighbours 6 Ga at 3.05–3.39 Å, 11 Nd at 3.51–4.96 Å
Ga ×4 at 0.5000 0.5000 0.2500; neighbours 8 Nd at 3.05 Å
Ga ×4 at 0.0000 0.0000 0.0000; neighbours 8 Nd at 3.22 Å
Ga ×8 at 0.1134 0.6134 0.5000; neighbours 9 Nd at 3.01–3.65 Å
Ga ×16 at 0.1788 0.6788 0.2032; neighbours 1 Ga at 2.77 Å, 9 Nd at 3.07–3.70 Å
Volume 132.6 Å³ per formula unit, formation energy -0.571 eV/atom